Relaxed crystal structures (calculated, machine-learned potential, ±0.05 eV/atom)

TaVRu2
Space group Fm-3m (No. 225), 16 atoms in the conventional cell
Cell: a = 6.155 Å
Ta ×4 at 0.5000 0.5000 0.0000; neighbours 8 Ru at 2.67 Å, 6 V at 3.08 Å
V ×4 at 0.0000 0.5000 0.0000; neighbours 8 Ru at 2.67 Å, 6 Ta at 3.08 Å
Ru ×8 at 0.2500 0.7500 0.2500; neighbours 4 V at 2.67 Å, 4 Ta at 2.67 Å, 6 Ru at 3.08 Å
Volume 58.3 Å³ per formula unit, formation energy -0.289 eV/atom
Same arrangement of atoms: HfTiTc2, LiNiGa2, NiCuAl2, MgSmAg2

Si18O29
Space group P-1 (No. 2), 188 atoms in the conventional cell
Cell: a = 13.493 Å, b = 14.165 Å, c = 18.369 Å, α = 77.59 °, β = 89.36 °, γ = 89.91 °
Si: neighbours 0 to 4 O at 1.58–1.70 Å, 0 to 4 Si at 2.42–2.63 Å
O: neighbours 2 Si at 1.58–1.70 Å
Volume 857.1 Å³ per formula unit, formation energy -2.714 eV/atom

Ba2MnRuO6
Space group P-3m1 (No. 164), 30 atoms in the conventional cell
Cell: a = 5.696 Å, c = 13.982 Å
Ba ×2 at 0.3333 0.6667 0.9097; neighbours 12 O at 2.85–2.97 Å
Ba ×2 at 0.6667 0.3333 0.4102; neighbours 12 O at 2.80–2.89 Å
Ba ×2 at 0.0000 0.0000 0.7466; neighbours 12 O at 2.85–2.88 Å
Mn ×2 at 0.3333 0.6667 0.3469; neighbours 6 O at 1.92 Å, 1 Ru at 2.62 Å
Mn ×1 at 0.0000 0.0000 0.0000; neighbours 6 O at 2.08 Å
Ru ×2 at 0.6667 0.3333 0.8404; neighbours 6 O at 1.90–2.01 Å, 1 Mn at 2.62 Å
Ru ×1 at 0.0000 0.0000 0.5000; neighbours 6 O at 1.99 Å
O ×6 at 0.8290 0.6579 0.9133; neighbours 1 Ru at 1.90 Å, 1 Mn at 2.08 Å, 4 Ba at 2.85–2.95 Å
O ×6 at 0.1669 0.3337 0.4201; neighbours 1 Mn at 1.93 Å, 1 Ru at 1.99 Å, 4 Ba at 2.85–2.89 Å
O ×6 at 0.5179 0.0358 0.7419; neighbours 1 Mn at 1.92 Å, 1 Ru at 2.01 Å, 4 Ba at 2.80–2.97 Å
Volume 131.0 Å³ per formula unit, formation energy -2.258 eV/atom
Same arrangement of atoms: Ba2FeNbO6

---

Relaxed crystal structure (±0.7 kcal/mol per atom)

### Pr3TaCl3O6
Space group P6_3/m (No. 176), 26 atoms in the conventional cell
Cell: a = 9.172 Å, c = 5.337 Å
Pr ×6 at 0.5921 0.6836 0.2500; neighbours 6 O at 2.34–2.57 Å, 4 Cl at 2.94–3.01 Å
Ta ×2 at 0.6667 0.3333 0.2500; neighbours 6 O at 1.98 Å
Cl ×6 at 0.8128 0.0519 0.2500; neighbours 4 Pr at 2.94–3.01 Å
O ×12 at 0.8444 0.3626 0.4893; neighbours 1 Ta at 1.98 Å, 3 Pr at 2.34–2.57 Å
Volume 194.4 Å³ per formula unit, formation energy −975 kcal/mol
Same arrangement of atoms: Eu3WCl3O6, Ce3WCl3O6